## Crystal structures (computed, ±0.03 eV/atom)

### PbWO2
Space group Amm2 (No. 38), 32 atoms in the conventional cell
Cell: a = 5.961 Å, b = 6.439 Å, c = 14.824 Å
Pb ×2 at 0.5000 0.0000 0.4407; neighbours 2 O at 2.30 Å
Pb ×2 at 0.0000 0.0000 0.4810; neighbours 4 O at 2.38–2.59 Å
Pb ×2 at 0.5000 0.0000 0.1506; neighbours 2 O at 2.31 Å
Pb ×2 at 0.5000 0.5000 0.1607
W ×4 at 0.7482 0.5000 0.3294; neighbours 4 O at 1.99–2.04 Å, 2 W at 2.68 Å
W ×4 at 0.0000 0.2522 0.2252; neighbours 4 O at 1.79–2.12 Å, 2 W at 2.68 Å
O ×4 at 0.5000 0.6968 0.3584; neighbours 2 W at 1.99 Å, 1 Pb at 2.30 Å
O ×4 at 0.0000 0.7343 0.1048; neighbours 1 W at 1.79 Å, 1 Pb at 2.38 Å
O ×4 at 0.0000 0.3039 0.3665; neighbours 3 W at 2.04–2.12 Å, 1 Pb at 2.59 Å
O ×4 at 0.7994 0.0000 0.2493; neighbours 2 W at 2.05 Å, 1 Pb at 2.31 Å
Volume 71.1 Å³ per formula unit, formation energy -1.073 eV/atom

### Dy3TaO7
Space group Cmcm (No. 63), 44 atoms in the conventional cell
Cell: a = 10.537 Å, b = 7.256 Å, c = 7.458 Å
Dy ×8 at 0.7293 0.2106 0.7500; neighbours 7 O at 2.20–2.59 Å
Dy ×4 at 0.5000 0.5000 0.0000; neighbours 8 O at 2.33–2.62 Å
Ta ×4 at 0.5000 0.0000 0.0000; neighbours 6 O at 1.95–1.97 Å
O ×8 at 0.8683 0.9780 0.7500; neighbours 4 Dy at 2.20–2.33 Å
O ×16 at 0.6293 0.8069 0.9642; neighbours 1 Ta at 1.97 Å, 3 Dy at 2.29–2.62 Å
O ×4 at 0.5000 0.9198 0.2500; neighbours 2 Ta at 1.95 Å, 2 Dy at 2.59 Å
Volume 142.6 Å³ per formula unit, formation energy -3.710 eV/atom

### K2CdCu9V6O26
Space group Pm (No. 6), 44 atoms in the conventional cell
Cell: a = 8.275 Å, b = 6.099 Å, c = 10.700 Å, β = 97.89 °
K ×1 at 0.9933 0.5000 0.6075; neighbours 10 O at 2.77–3.16 Å
K ×1 at 0.0203 0.0000 0.3996; neighbours 10 O at 2.78–3.14 Å
V ×1 at 0.3650 0.5000 0.5031; neighbours 4 O at 1.67–1.89 Å
V ×1 at 0.6344 0.0000 0.5030; neighbours 4 O at 1.67–1.91 Å
V ×1 at 0.0330 0.5000 0.2096; neighbours 4 O at 1.66–1.75 Å
V ×1 at 0.9705 0.0000 0.7847; neighbours 4 O at 1.68–1.73 Å
V ×1 at 0.3166 0.5000 0.8802; neighbours 4 O at 1.67–1.76 Å
V ×1 at 0.6795 0.0000 0.1186; neighbours 4 O at 1.66–1.77 Å
Cd ×1 at 0.6935 0.5000 0.3651; neighbours 6 O at 2.18–2.42 Å
Cu ×1 at 0.6417 0.5000 0.0593; neighbours 5 O at 1.93–2.13 Å
Cu ×1 at 0.3550 0.0000 0.9365; neighbours 5 O at 1.93–2.12 Å
Cu ×1 at 0.8883 0.5000 0.8933; neighbours 5 O at 1.90–2.08 Å
Cu ×1 at 0.1078 0.0000 0.1027; neighbours 5 O at 1.91–2.03 Å
Cu ×2 at 0.3913 0.2481 0.2250; neighbours 5 O at 1.92–2.33 Å
Cu ×2 at 0.6023 0.7480 0.7702; neighbours 5 O at 1.93–2.31 Å
Cu ×1 at 0.3047 0.0000 0.6394; neighbours 6 O at 1.93–2.38 Å
O ×1 at 0.4243 0.5000 0.3383; neighbours 1 V at 1.89 Å, 2 Cu at 1.95 Å, 1 Cd at 2.21 Å
O ×1 at 0.5443 0.0000 0.6586; neighbours 1 V at 1.91 Å, 3 Cu at 1.96 Å
O ×1 at 0.1153 0.5000 0.8808; neighbours 1 V at 1.67 Å, 1 Cu at 1.90 Å, 1 K at 2.96 Å
O ×1 at 0.8804 0.0000 0.1193; neighbours 1 V at 1.66 Å, 1 Cu at 1.91 Å, 1 K at 3.06 Å
O ×2 at 0.3695 0.2574 0.8060; neighbours 1 V at 1.76 Å, 3 Cu at 2.02–2.38 Å
O ×2 at 0.6266 0.7560 0.1929; neighbours 1 V at 1.77 Å, 2 Cu at 2.02–2.13 Å, 1 Cd at 2.42 Å
O ×1 at 0.5341 0.5000 0.6083; neighbours 1 V at 1.67 Å, 2 Cu at 2.31 Å
O ×1 at 0.4794 0.0000 0.3858; neighbours 1 V at 1.67 Å, 2 Cu at 2.33 Å
O ×2 at 0.2560 0.2740 0.5280; neighbours 1 V at 1.69 Å, 1 Cu at 2.06 Å, 2 K at 2.78–2.80 Å
O ×2 at 0.7556 0.7816 0.4910; neighbours 1 V at 1.68 Å, 1 Cd at 2.20 Å, 2 K at 2.77–2.85 Å
O ×1 at 0.4059 0.5000 0.0346; neighbours 1 V at 1.71 Å, 1 Cu at 1.93 Å
O ×1 at 0.5921 0.0000 0.9640; neighbours 1 V at 1.71 Å, 1 Cu at 1.94 Å
O ×1 at 0.8800 0.5000 0.0798; neighbours 1 V at 1.75 Å, 2 Cu at 1.95–2.01 Å
O ×1 at 0.1143 0.0000 0.9186; neighbours 1 V at 1.73 Å, 2 Cu at 1.97 Å
O ×2 at 0.1532 0.2684 0.2143; neighbours 1 V at 1.72 Å, 2 Cu at 1.96–2.03 Å, 1 K at 2.90 Å
O ×2 at 0.8450 0.7727 0.7774; neighbours 1 V at 1.73 Å, 2 Cu at 2.00–2.08 Å, 1 K at 2.86 Å
O ×1 at 0.6555 0.5000 0.8796; neighbours 4 Cu at 1.91–1.94 Å
O ×1 at 0.3428 0.0000 0.1153; neighbours 4 Cu at 1.92 Å
O ×1 at 0.9521 0.5000 0.3432; neighbours 1 V at 1.66 Å, 1 Cd at 2.18 Å, 3 K at 2.80–3.14 Å
O ×1 at 0.0771 0.0000 0.6616; neighbours 1 V at 1.68 Å, 1 Cu at 1.93 Å, 3 K at 2.78–3.16 Å
Volume 534.9 Å³ per formula unit, formation energy -1.715 eV/atom

### Cs2WO4
Space group Pnma (No. 62), 28 atoms in the conventional cell
Cell: a = 8.477 Å, b = 6.481 Å, c = 11.540 Å
Cs ×4 at 0.0094 0.7500 0.7933; neighbours 9 O at 3.03–3.56 Å
Cs ×4 at 0.3318 0.7500 0.0847; neighbours 10 O at 2.94–3.61 Å
W ×4 at 0.7758 0.7500 0.0785; neighbours 4 O at 1.78 Å
O ×4 at 0.9854 0.7500 0.0799; neighbours 1 W at 1.78 Å, 4 Cs at 2.94–3.56 Å
O ×4 at 0.7045 0.7500 0.9330; neighbours 1 W at 1.78 Å, 5 Cs at 3.05–3.61 Å
O ×8 at 0.7036 0.5250 0.1495; neighbours 1 W at 1.78 Å, 5 Cs at 3.03–3.57 Å
Volume 158.5 Å³ per formula unit, formation energy -2.349 eV/atom